## Relaxed crystal structures (calculated, ±0.05 eV/atom)

### K3Rh
Space group C2/m (No. 12), 8 atoms in the conventional cell
Cell: a = 9.819 Å, b = 5.719 Å, c = 6.365 Å, β = 90.40 °
K ×2 at 0.0000 0.0000 0.5000; neighbours 2 Rh at 3.18 Å, 8 K at 4.13–5.05 Å
K ×4 at 0.8336 0.5000 0.1074; neighbours 3 Rh at 3.34–3.37 Å, 7 K at 3.55–5.05 Å
Rh ×2 at 0.5000 0.5000 0.0000; neighbours 8 K at 3.18–3.37 Å
Volume 178.7 Å³ per formula unit, formation energy 0.653 eV/atom

### Pr2Ga
Space group Pnma (No. 62), 12 atoms in the conventional cell
Cell: a = 6.609 Å, b = 5.167 Å, c = 9.515 Å
Pr ×4 at 0.8026 0.2500 0.9190; neighbours 5 Ga at 3.06–3.46 Å, 12 Pr at 3.39–5.00 Å
Pr ×4 at 0.5115 0.7500 0.8000; neighbours 5 Ga at 3.15–3.68 Å, 10 Pr at 3.39–4.60 Å
Ga ×4 at 0.7205 0.7500 0.0975; neighbours 10 Pr at 3.06–3.68 Å
Volume 81.2 Å³ per formula unit, formation energy -0.479 eV/atom

### LaAuBi2
Space group P4/nmm (No. 129), 8 atoms in the conventional cell, origin choice 2
Cell: a = 4.627 Å, c = 10.069 Å
La ×2 at 0.2500 0.2500 0.2396; neighbours 9 Bi at 3.33–4.23 Å, 4 Au at 3.34 Å, 4 La at 4.63 Å
Bi ×2 at 0.7500 0.7500 0.1804; neighbours 4 Au at 2.94 Å, 5 La at 3.33–4.23 Å
Bi ×2 at 0.7500 0.2500 0.5000; neighbours 4 Bi at 3.27 Å, 4 La at 3.50 Å
Au ×2 at 0.7500 0.2500 0.0000; neighbours 4 Bi at 2.94 Å, 4 Au at 3.27 Å, 4 La at 3.34 Å
Volume 107.8 Å³ per formula unit, formation energy -0.725 eV/atom
Same arrangement of atoms: CeAuBi2, NdPdSb2, SmAuBi2, PrPdSb2

### PrNdZn2
Space group Fm-3m (No. 225), 16 atoms in the conventional cell
Cell: a = 7.293 Å
Pr ×4 at 0.5000 0.0000 0.0000; neighbours 8 Zn at 3.16 Å, 6 Nd at 3.65 Å
Nd ×4 at 0.0000 0.0000 0.0000; neighbours 8 Zn at 3.16 Å, 6 Pr at 3.65 Å
Zn ×8 at 0.2500 0.2500 0.7500; neighbours 4 Pr at 3.16 Å, 4 Nd at 3.16 Å
Volume 97.0 Å³ per formula unit, formation energy -0.343 eV/atom
Same arrangement of atoms: PmHoTl2, LiEuTl2, CeHoIn2, NdDyZn2